# MgY3 polymorphs (computed, ±7 meV/atom)

1) Immm, 119.6 Å³ per formula unit, energy above the lowest 0 meV/atom; a = 3.830 Å, b = 5.440 Å, c = 11.484 Å
   Y (0.500, 0.500, 0.000): 4 Mg at 3.33 Å, 10 Y at 3.70–3.83 Å
   Y (0.500, 0.000, 0.776): 2 Mg at 3.21 Å, 10 Y at 3.38–3.83 Å
   Mg (0.500, 0.500, 0.500): 8 Y at 3.21–3.33 Å
2) P6_3/mmc, 120.2 Å³ per formula unit, energy above the lowest 42 meV/atom; a = 7.029 Å, c = 5.621 Å
   Y (0.830, 0.170, 0.250): 4 Mg at 3.44–3.51 Å, 8 Y at 3.45–3.58 Å
   Mg (0.333, 0.667, 0.250): 12 Y at 3.44–3.51 Å
3) P-6m2, 124.0 Å³ per formula unit, energy above the lowest 89 meV/atom; a = 3.572 Å, c = 11.221 Å
   Y (0.667, 0.333, 0.000): 12 Y at 3.53–3.57 Å
   Y (0.000, 0.000, 0.744): 3 Mg at 3.43 Å, 9 Y at 3.53–3.57 Å
   Mg (0.667, 0.333, 0.500): 6 Y at 3.43 Å
4) Pm-3m, 120.5 Å³ per formula unit, energy above the lowest 69 meV/atom; a = 4.940 Å
   Y (0.500, 0.500, 0.000): 8 Y at 3.49 Å, 4 Mg at 3.49 Å
   Mg (0.000, 0.000, 0.000): 12 Y at 3.49 Å

* * *

# Relaxed crystal structure (±5 kJ/mol per atom)

### MgY3
Space group I4/mmm (No. 139), 8 atoms in the conventional cell
Cell: a = 4.918 Å, c = 9.922 Å
Y ×2 at 0.0000 0.0000 0.5000
Y ×4 at 0.0000 0.5000 0.7500
Mg ×2 at 0.5000 0.5000 0.5000
Volume 120.0 Å³ per formula unit, formation energy 17 kJ/mol
Same arrangement of atoms: BaEu3, MgCu3, SrSm3, Na3Mo

* * *

# Isostructural Mg14YA, A = Ti, Cr, Fe and Co, P-6m2 (No. 187)

compound  a (Å)  c (Å)   energy of formation (kJ/mol)
Mg14YTi   6.466  10.156  77
Mg14YCr   6.443  10.205  100
Mg14YFe   6.412  10.130  118
Mg14YCo   6.397  10.082  98

* * *

# Mg6YMn polymorphs (±7 meV/atom)

a) Amm2, 186.3 Å³ per formula unit, relative energy 4 meV/atom; a = 5.094 Å, b = 6.391 Å, c = 11.445 Å
   Y (0.500, 0.500, 0.174): 10 Mg at 3.17–3.30 Å, 2 Mn at 3.20 Å
   Mg (0.500, 0.252, 0.423): 2 Mn at 3.12–3.44 Å, 8 Mg at 3.13–3.24 Å, 2 Y at 3.26–3.30 Å
   Mg (0.000, 0.755, 0.082): 2 Mn at 3.11 Å, 8 Mg at 3.13–3.42 Å, 2 Y at 3.20 Å
   Mg (0.000, 0.000, 0.319): 10 Mg at 3.13–3.42 Å, 2 Mn at 3.15 Å
   Mg (0.000, 0.500, 0.339): 10 Mg at 3.15–3.36 Å, 2 Y at 3.17 Å
   Mn (0.500, 0.000, 0.157): 10 Mg at 3.11–3.44 Å, 2 Y at 3.20 Å

b) Amm2, 185.6 Å³ per formula unit, relative energy 0 meV/atom; a = 5.057 Å, b = 6.441 Å, c = 11.395 Å
   Y (0.000, 0.500, 0.176): 2 Mn at 3.13 Å, 10 Mg at 3.20–3.34 Å
   Mg (0.500, 0.752, 0.077): 8 Mg at 3.09–3.27 Å, 2 Mn at 3.17–3.38 Å, 2 Y at 3.21 Å
   Mg (0.500, 0.000, 0.328): 10 Mg at 3.16–3.27 Å, 2 Mn at 3.22 Å
   Mg (0.000, 0.256, 0.421): 8 Mg at 3.09–3.38 Å, 2 Mn at 3.13 Å, 2 Y at 3.20–3.34 Å
   Mg (0.000, 0.000, 0.162): 10 Mg at 3.14–3.38 Å, 2 Y at 3.22 Å
   Mn (0.500, 0.500, 0.337): 10 Mg at 3.13–3.38 Å, 2 Y at 3.13 Å

* * *

# YMn2 polymorphs

A) P6_3/mmc, 56.8 Å³ per formula unit, energy above the lowest 0 meV/atom; a = 5.458 Å, c = 8.811 Å
   Y (0.333, 0.667, 0.438): 12 Mn at 3.17–3.20 Å, 4 Y at 3.31–3.34 Å
   Mn (0.000, 0.000, 0.500): 6 Mn at 2.71 Å, 6 Y at 3.20 Å
   Mn (0.833, 0.167, 0.250): 6 Mn at 2.71–2.74 Å, 6 Y at 3.17–3.19 Å
B) Fd-3m, 57.1 Å³ per formula unit, energy above the lowest 3 meV/atom; a = 7.700 Å; origin choice 2
   Y (0.625, 0.625, 0.125): 12 Mn at 3.19 Å, 4 Y at 3.33 Å
   Mn (0.000, 0.500, 0.000): 6 Mn at 2.72 Å, 6 Y at 3.19 Å
C) F-43m, 69.2 Å³ per formula unit, energy above the lowest 534 meV/atom; a = 6.516 Å
   Y (0.250, 0.250, 0.250): 10 Mn at 2.82–3.26 Å, 12 Y at 4.61 Å
   Mn (0.750, 0.250, 0.250): 4 Mn at 2.82 Å, 6 Y at 3.26 Å
   Mn (0.000, 0.000, 0.000): 4 Mn at 2.82 Å, 4 Y at 2.82 Å

* * *

# YMnO3 polymorphs (±0.8 kcal/mol)

A) Pnma, 55.9 Å³ per formula unit, relative energy 0.0 kcal/mol
   Y: 8 O at 2.24–2.55 Å
   Mn: 6 O at 1.90–2.22 Å
   O: 2 Mn at 1.94 Å, 2 Y at 2.24–2.30 Å
   O: 2 Mn at 1.90–2.22 Å, 3 Y at 2.29–2.55 Å
B) Pm-3m, 54.7 Å³ per formula unit, relative energy 35.8 kcal/mol
   Y: 12 O at 2.68 Å
   Mn: 6 O at 1.90 Å
   O: 2 Mn at 1.90 Å, 4 Y at 2.68 Å
C) P6_3/mmc, 61.8 Å³ per formula unit, relative energy 2.4 kcal/mol
   Y: 8 O at 2.27–2.80 Å
   Mn: 5 O at 1.86–2.06 Å
   O: 1 Mn at 1.86 Å, 3 Y at 2.27 Å
   O: 3 Mn at 2.06 Å, 2 Y at 2.80 Å
D) P6_3cm, 61.5 Å³ per formula unit, relative energy 0.1 kcal/mol
   Y: 7 O at 2.26–2.43 Å
   Y: 7 O at 2.27–2.31 Å
   Mn: 5 O at 1.87–2.06 Å
   O: 3 Mn at 2.05 Å, 1 Y at 2.43 Å
   O: 3 Mn at 2.06 Å, 1 Y at 2.31 Å
   O: 1 Mn at 1.87 Å, 3 Y at 2.30 Å
   O: 1 Mn at 1.87 Å, 3 Y at 2.26 Å

* * *

# MgY6Mn6O18 polymorphs (±20 kJ/mol)

a) Cm, 388.1 Å³ per formula unit, energy above the lowest 76.6 kJ/mol
   Y: 7 O at 2.13–2.49 Å
   Mg: 4 O at 1.88–2.03 Å
   Mn: 5 O at 1.84–2.39 Å
   O: 1 to 3 Mn at 1.84–2.39 Å, 1 to 3 Y at 2.13–2.49 Å, 0 to 1 Mg at 1.88–2.03 Å

b) P1, 382.7 Å³ per formula unit, energy above the lowest 0.0 kJ/mol
   Y: 7 O at 2.19–2.54 Å
   Mg: 5 O at 2.00–2.22 Å
   Mn: 5 O at 1.84–2.26 Å
   O: 1 to 3 Mn at 1.84–2.26 Å, 0 to 1 Mg at 2.00–2.22 Å, 1 to 3 Y at 2.19–2.54 Å

c) Cm, 389.5 Å³ per formula unit, energy above the lowest 65.8 kJ/mol
   Y: 7 O at 2.11–2.60 Å
   Mg: 4 O at 1.81–1.95 Å
   Mn: 5 O at 1.86–2.50 Å
   O: 1 to 3 Mn at 1.86–2.50 Å, 1 to 3 Y at 2.11–2.60 Å, 0 to 1 Mg at 1.81–1.95 Å

* * *

# YMn2S4 polymorphs (±7 meV/atom)

1) C2, 147.4 Å³ per formula unit, relative energy 44 meV/atom
   Y: 6 S at 2.65–2.83 Å
   Y: 6 S at 2.66–2.76 Å
   Mn: 6 S at 2.50–2.70 Å
   Mn: 5 S at 2.33–2.68 Å
   S: 3 Mn at 2.46–2.68 Å, 2 Y at 2.73–2.83 Å
   S: 3 Mn at 2.33–2.70 Å, 1 Y at 2.66 Å
   S: 2 Mn at 2.40–2.55 Å, 2 Y at 2.66–2.76 Å
   S: 3 Mn at 2.35–2.63 Å, 1 Y at 2.65 Å
2) C2/c, 151.8 Å³ per formula unit, relative energy 23 meV/atom
   Y: 6 S at 2.67–2.71 Å
   Mn: 4 S at 2.43–2.45 Å
   Mn: 6 S at 2.40–2.75 Å
   S: 3 Mn at 2.42–2.75 Å, 1 Y at 2.68 Å
   S: 2 Mn at 2.40–2.43 Å, 2 Y at 2.67–2.71 Å
3) Imma, 145.8 Å³ per formula unit, relative energy 0 meV/atom
   Y: 6 S at 2.67–2.73 Å
   Mn: 6 S at 2.41–2.74 Å
   Mn: 6 S at 2.58–2.61 Å
   S: 3 Mn at 2.41–2.61 Å, 1 Y at 2.73 Å
   S: 3 Mn at 2.58–2.74 Å, 2 Y at 2.67 Å